Crystal structures (calculated, from a machine-learned potential, ±3 kJ/mol per atom)

SiO2
Space group C222_1 (No. 20), 24 atoms in the conventional cell
Cell: a = 7.990 Å, b = 8.642 Å, c = 4.709 Å
Si ×8 at 0.6874 0.8395 0.1341; neighbours 4 O at 1.60 Å
O ×8 at 0.1910 0.7926 0.1075; neighbours 2 Si at 1.61 Å
O ×4 at 0.2485 0.0000 0.5000; neighbours 2 Si at 1.61 Å
O ×4 at 0.0000 0.3593 0.2500; neighbours 2 Si at 1.60 Å
Volume 40.6 Å³ per formula unit, formation energy -916 kJ/mol

SiO2
Space group I2_12_12_1 (No. 24), 72 atoms in the conventional cell
Cell: a = 8.100 Å, b = 9.122 Å, c = 17.288 Å
Si ×8 at 0.6357 0.6311 0.0680; neighbours 4 O at 1.60–1.62 Å
Si ×8 at 0.0638 0.4122 0.0295; neighbours 4 O at 1.59–1.61 Å
Si ×8 at 0.9365 0.4133 0.3296; neighbours 4 O at 1.59–1.61 Å
O ×4 at 0.7500 0.7004 0.0000; neighbours 2 Si at 1.62 Å
O ×8 at 0.5504 0.4831 0.0370; neighbours 2 Si at 1.61 Å
O ×8 at 0.7476 0.5892 0.1411; neighbours 2 Si at 1.60 Å
O ×4 at 0.5000 0.7500 0.0930; neighbours 2 Si at 1.60 Å
O ×8 at 0.0533 0.5103 0.1066; neighbours 2 Si at 1.61 Å
O ×4 at 0.2500 0.4058 0.0000; neighbours 2 Si at 1.59 Å
O ×4 at 0.0000 0.2500 0.0486; neighbours 2 Si at 1.60 Å
O ×4 at 0.0000 0.2500 0.3152; neighbours 2 Si at 1.60 Å
O ×4 at 0.9461 0.5000 0.2500; neighbours 2 Si at 1.59 Å
Volume 53.2 Å³ per formula unit, formation energy -913 kJ/mol

SiO2
Space group P1 (No. 1), 102 atoms in the conventional cell
Cell: a = 13.548 Å, b = 13.557 Å, c = 13.595 Å, α = 119.88 °, β = 90.07 °, γ = 119.83 °
Si: neighbours 4 O at 1.60–1.61 Å
O: neighbours 2 Si at 1.60–1.61 Å
Volume 52.1 Å³ per formula unit, formation energy -915 kJ/mol

SiO2
Space group Pbcm (No. 57), 168 atoms in the conventional cell
Cell: a = 12.300 Å, b = 28.791 Å, c = 8.353 Å
Si ×8 at 0.2169 0.0419 0.9353; neighbours 4 O at 1.60 Å
Si ×8 at 0.2703 0.7018 0.4358; neighbours 4 O at 1.61 Å
Si ×8 at 0.0468 0.3926 0.9321; neighbours 4 O at 1.60 Å
Si ×8 at 0.5452 0.5489 0.0627; neighbours 4 O at 1.60 Å
Si ×8 at 0.1586 0.5560 0.9372; neighbours 4 O at 1.60 Å
Si ×8 at 0.6290 0.1144 0.9345; neighbours 4 O at 1.60 Å
Si ×8 at 0.9664 0.1993 0.5631; neighbours 4 O at 1.60 Å
O ×4 at 0.1300 0.5610 0.7500; neighbours 2 Si at 1.61 Å
O ×8 at 0.2775 0.5768 0.5263; neighbours 2 Si at 1.61 Å
O ×4 at 0.6788 0.2500 0.0000; neighbours 2 Si at 1.61 Å
O ×4 at 0.9162 0.5989 0.2500; neighbours 2 Si at 1.61 Å
O ×8 at 0.8382 0.3100 0.0364; neighbours 2 Si at 1.61 Å
O ×8 at 0.6734 0.9479 0.5327; neighbours 2 Si at 1.60 Å
O ×8 at 0.3559 0.8398 0.5425; neighbours 2 Si at 1.61 Å
O ×8 at 0.8435 0.4976 0.4887; neighbours 2 Si at 1.60 Å
O ×8 at 0.0369 0.3379 0.5346; neighbours 2 Si at 1.60 Å
O ×4 at 0.9984 0.2500 0.0000; neighbours 2 Si at 1.60 Å
O ×4 at 0.9927 0.3056 0.2500; neighbours 2 Si at 1.60 Å
O ×8 at 0.5134 0.0910 0.9703; neighbours 2 Si at 1.60 Å
O ×8 at 0.1363 0.4144 0.0500; neighbours 2 Si at 1.61 Å
O ×4 at 0.2451 0.0328 0.7500; neighbours 2 Si at 1.61 Å
O ×4 at 0.2383 0.7072 0.2500; neighbours 2 Si at 1.61 Å
O ×4 at 0.3644 0.8703 0.2500; neighbours 2 Si at 1.61 Å
O ×4 at 0.4799 0.0535 0.2500; neighbours 2 Si at 1.60 Å
O ×8 at 0.0700 0.9163 0.9603; neighbours 2 Si at 1.60 Å
O ×4 at 0.5000 0.0000 0.5000; neighbours 2 Si at 1.60 Å
Volume 52.8 Å³ per formula unit, formation energy -915 kJ/mol

SiO2
Space group P6_322 (No. 182), 12 atoms in the conventional cell
Cell: a = 5.000 Å, c = 8.539 Å
Si ×4 at 0.6667 0.3333 0.9370; neighbours 4 O at 1.60 Å
O ×6 at 0.0000 0.4092 0.0000; neighbours 2 Si at 1.61 Å
O ×2 at 0.6667 0.3333 0.7500; neighbours 2 Si at 1.60 Å
Volume 46.2 Å³ per formula unit, formation energy -917 kJ/mol

SiO2
Space group Cmc2_1 (No. 36), 72 atoms in the conventional cell
Cell: a = 13.975 Å, b = 17.271 Å, c = 5.020 Å
Si ×8 at 0.2061 0.2887 0.7738; neighbours 4 O at 1.60 Å
Si ×4 at 0.0000 0.2259 0.8432; neighbours 4 O at 1.60 Å
Si ×8 at 0.7954 0.0486 0.2747; neighbours 4 O at 1.60 Å
Si ×4 at 0.0000 0.1212 0.3433; neighbours 4 O at 1.60 Å
O ×8 at 0.9076 0.7213 0.2936; neighbours 2 Si at 1.60 Å
O ×8 at 0.7413 0.2301 0.9757; neighbours 2 Si at 1.61 Å
O ×8 at 0.0925 0.9314 0.7938; neighbours 2 Si at 1.60 Å
O ×4 at 0.0000 0.8054 0.6455; neighbours 2 Si at 1.61 Å
O ×8 at 0.2675 0.8765 0.8461; neighbours 2 Si at 1.60 Å
O ×4 at 0.0000 0.1523 0.6457; neighbours 2 Si at 1.61 Å
O ×8 at 0.7706 0.0203 0.9783; neighbours 2 Si at 1.60 Å
Volume 50.5 Å³ per formula unit, formation energy -916 kJ/mol


Crystal structures (±0.03 eV per atom)

### SiO2
Space group P-4n2 (No. 118), 24 atoms in the conventional cell
Cell: a = 6.827 Å, c = 7.007 Å
Si ×8 at 0.2059 0.4509 0.4492; neighbours 4 O at 1.61 Å
O ×8 at 0.1572 0.8180 0.0840; neighbours 2 Si at 1.61 Å
O ×4 at 0.0000 0.5000 0.5504; neighbours 2 Si at 1.61 Å
O ×4 at 0.1611 0.3389 0.2500; neighbours 2 Si at 1.62 Å
Volume 40.8 Å³ per formula unit, formation energy -9.33 eV per formula unit

---

### SiO2
Space group C2/c (No. 15), 24 atoms in the conventional cell
Cell: a = 10.779 Å, b = 8.450 Å, c = 5.046 Å, β = 113.56 °
Si ×8 at 0.3443 0.6018 0.1414; neighbours 4 O at 1.59–1.61 Å
O ×8 at 0.6862 0.4599 0.5892; neighbours 2 Si at 1.61 Å
O ×4 at 0.0000 0.8438 0.7500; neighbours 2 Si at 1.61 Å
O ×4 at 0.7500 0.7500 0.5000; neighbours 2 Si at 1.59 Å
Volume 52.7 Å³ per formula unit, formation energy -9.46 eV per formula unit

---

### SiO2
Space group Pc (No. 7), 12 atoms in the conventional cell
Cell: a = 4.244 Å, b = 4.208 Å, c = 7.992 Å, β = 121.24 °
Si ×2 at 0.3582 0.5411 0.0631; neighbours 4 O at 1.61–1.66 Å, 1 Si at 2.60 Å
Si ×2 at 0.6469 0.8719 0.4395; neighbours 4 O at 1.64 Å, 1 Si at 2.60 Å
O ×2 at 0.3248 0.2479 0.7206; neighbours 2 Si at 1.61–1.64 Å
O ×2 at 0.0041 0.2969 0.9485; neighbours 2 Si at 1.64 Å
O ×2 at 0.4847 0.7764 0.9413; neighbours 2 Si at 1.64–1.66 Å
O ×2 at 0.6812 0.7210 0.6370; neighbours 2 Si at 1.61–1.64 Å
Volume 30.5 Å³ per formula unit, formation energy -8.52 eV per formula unit

---

### SiO2
Space group C2/c (No. 15), 96 atoms in the conventional cell
Cell: a = 20.421 Å, b = 19.807 Å, c = 14.303 Å, β = 134.42 °
Si ×8 at 0.4197 0.9998 0.9200; neighbours 4 O at 1.61–1.66 Å, 1 Si at 2.34 Å
Si ×8 at 0.1058 0.5947 0.4555; neighbours 4 O at 1.62 Å
Si ×8 at 0.8948 0.5951 0.2451; neighbours 4 O at 1.62 Å
Si ×8 at 0.2954 0.7983 0.5453; neighbours 4 O at 1.62–1.65 Å, 1 Si at 2.33 Å
O ×8 at 0.3334 0.1627 0.1747; neighbours 2 Si at 1.62 Å
O ×8 at 0.8323 0.3380 0.4910; neighbours 2 Si at 1.62 Å
O ×8 at 0.8583 0.5478 0.2927; neighbours 2 Si at 1.61 Å
O ×8 at 0.3159 0.2836 0.0653; neighbours 2 Si at 1.65 Å
O ×8 at 0.0003 0.4598 0.0605; neighbours 2 Si at 1.66 Å
O ×8 at 0.0004 0.6154 0.3703; neighbours 2 Si at 1.62 Å
O ×8 at 0.1420 0.4531 0.0754; neighbours 2 Si at 1.61 Å
O ×8 at 0.8883 0.5565 0.1387; neighbours 2 Si at 1.62 Å
Volume 129.1 Å³ per formula unit, formation energy -8.93 eV per formula unit

---

### SiO2
Space group Cm (No. 8), 336 atoms in the conventional cell
Cell: a = 24.448 Å, b = 8.446 Å, c = 28.915 Å, β = 90.10 °
Si: neighbours 4 O at 1.60–1.62 Å
O: neighbours 2 Si at 1.60–1.62 Å
Volume 53.3 Å³ per formula unit, formation energy -9.48 eV per formula unit

---

### SiO2
Space group Pnma (No. 62), 96 atoms in the conventional cell
Cell: a = 8.433 Å, b = 14.024 Å, c = 15.782 Å
Si ×8 at 0.8237 0.6413 0.1589; neighbours 4 O at 1.60 Å
Si ×8 at 0.5529 0.8588 0.0325; neighbours 4 O at 1.61 Å
Si ×8 at 0.1110 0.9705 0.2191; neighbours 4 O at 1.60 Å
Si ×8 at 0.4081 0.4721 0.1298; neighbours 4 O at 1.60 Å
O ×4 at 0.8798 0.7500 0.1687; neighbours 2 Si at 1.60 Å
O ×8 at 0.7283 0.6268 0.0715; neighbours 2 Si at 1.61 Å
O ×8 at 0.9766 0.5733 0.1583; neighbours 2 Si at 1.60 Å
O ×8 at 0.7098 0.6155 0.2378; neighbours 2 Si at 1.61 Å
O ×8 at 0.5572 0.8852 0.9336; neighbours 2 Si at 1.60 Å
O ×8 at 0.4296 0.9270 0.0816; neighbours 2 Si at 1.61 Å
O ×4 at 0.4966 0.7500 0.0439; neighbours 2 Si at 1.61 Å
O ×8 at 0.0307 0.0347 0.2921; neighbours 2 Si at 1.61 Å
O ×8 at 0.2287 0.0354 0.1638; neighbours 2 Si at 1.60 Å
Volume 58.3 Å³ per formula unit, formation energy -9.44 eV per formula unit

---

### SiO2
Space group P1 (No. 1), 48 atoms in the conventional cell
Cell: a = 5.041 Å, b = 13.570 Å, c = 14.743 Å, α = 117.34 °, β = 99.65 °, γ = 90.35 °
Si ×1 at 0.7212 0.9201 0.5677; neighbours 4 O at 1.60–1.62 Å
Si ×1 at 0.1539 0.8524 0.4326; neighbours 4 O at 1.60–1.62 Å
Si ×1 at 0.1758 0.0791 0.4331; neighbours 4 O at 1.60–1.62 Å
Si ×1 at 0.7423 0.1461 0.5667; neighbours 4 O at 1.60–1.62 Å
Si ×1 at 0.4562 0.9018 0.8832; neighbours 4 O at 1.60 Å
Si ×1 at 0.5727 0.5185 0.1167; neighbours 4 O at 1.60 Å
Si ×1 at 0.5745 0.0995 0.1186; neighbours 4 O at 1.60 Å
Si ×1 at 0.4561 0.4811 0.8815; neighbours 4 O at 1.60 Å
Si ×1 at 0.9038 0.9479 0.7878; neighbours 4 O at 1.60 Å
Si ×1 at 0.1158 0.6601 0.2126; neighbours 4 O at 1.60 Å
Si ×1 at 0.1306 0.0533 0.2139; neighbours 4 O at 1.60 Å
Si ×1 at 0.9170 0.3394 0.7857; neighbours 4 O at 1.60 Å
Si ×1 at 0.5475 0.2751 0.0499; neighbours 4 O at 1.61 Å
Si ×1 at 0.4927 0.7252 0.9501; neighbours 4 O at 1.61 Å
Si ×1 at 0.9779 0.2056 0.9095; neighbours 4 O at 1.60 Å
Si ×1 at 0.0634 0.7959 0.0905; neighbours 4 O at 1.60 Å
O ×1 at 0.7779 0.0518 0.6048; neighbours 2 Si at 1.62 Å
O ×1 at 0.1742 0.9467 0.3953; neighbours 2 Si at 1.62 Å
O ×1 at 0.8580 0.0781 0.8391; neighbours 2 Si at 1.60 Å
O ×1 at 0.0189 0.7397 0.1620; neighbours 2 Si at 1.60 Å
O ×1 at 0.1819 0.9236 0.1603; neighbours 2 Si at 1.60 Å
O ×1 at 0.0219 0.2627 0.8387; neighbours 2 Si at 1.60 Å
O ×1 at 0.2645 0.2080 0.9773; neighbours 2 Si at 1.60 Å
O ×1 at 0.7778 0.7918 0.0211; neighbours 2 Si at 1.61 Å
O ×1 at 0.2766 0.7290 0.0202; neighbours 2 Si at 1.60 Å
O ×1 at 0.7672 0.2723 0.9814; neighbours 2 Si at 1.61 Å
O ×1 at 0.4049 0.8785 0.5260; neighbours 2 Si at 1.61 Å
O ×1 at 0.8977 0.1194 0.4722; neighbours 2 Si at 1.61 Å
O ×1 at 0.4252 0.1473 0.5275; neighbours 2 Si at 1.61 Å
O ×1 at 0.8791 0.8529 0.4743; neighbours 2 Si at 1.61 Å
O ×1 at 0.8196 0.8957 0.6638; neighbours 2 Si at 1.60 Å
O ×1 at 0.1561 0.7316 0.3367; neighbours 2 Si at 1.60 Å
O ×1 at 0.2042 0.1026 0.3379; neighbours 2 Si at 1.60 Å
O ×1 at 0.8655 0.2649 0.6616; neighbours 2 Si at 1.60 Å
O ×1 at 0.5054 0.0004 0.0010; neighbours 2 Si at 1.61 Å
O ×1 at 0.5039 0.4993 0.9990; neighbours 2 Si at 1.61 Å
O ×1 at 0.6540 0.2153 0.1194; neighbours 2 Si at 1.61 Å
O ×1 at 0.5342 0.5961 0.8808; neighbours 2 Si at 1.61 Å
O ×1 at 0.3824 0.7845 0.8804; neighbours 2 Si at 1.61 Å
O ×1 at 0.5025 0.4038 0.1193; neighbours 2 Si at 1.61 Å
O ×1 at 0.2139 0.9282 0.8146; neighbours 2 Si at 1.60 Å
O ×1 at 0.8881 0.5570 0.1665; neighbours 2 Si at 1.61 Å
O ×1 at 0.3185 0.1157 0.1745; neighbours 2 Si at 1.61 Å
O ×1 at 0.6387 0.3872 0.8175; neighbours 2 Si at 1.60 Å
O ×1 at 0.8205 0.0698 0.1828; neighbours 2 Si at 1.60 Å
O ×1 at 0.1446 0.4411 0.8252; neighbours 2 Si at 1.61 Å
O ×1 at 0.7222 0.8905 0.8336; neighbours 2 Si at 1.61 Å
O ×1 at 0.3986 0.6134 0.1853; neighbours 2 Si at 1.60 Å
Volume 55.0 Å³ per formula unit, formation energy -9.47 eV per formula unit

---

### SiO2
Space group Cmce (No. 64), 144 atoms in the conventional cell
Cell: a = 9.176 Å, b = 14.889 Å, c = 19.147 Å
Si ×16 at 0.1738 0.8590 0.3211; neighbours 4 O at 1.60–1.61 Å
Si ×16 at 0.1692 0.9955 0.0821; neighbours 4 O at 1.60–1.61 Å
Si ×16 at 0.3289 0.1545 0.3191; neighbours 4 O at 1.60 Å
O ×8 at 0.2500 0.8930 0.2500; neighbours 2 Si at 1.61 Å
O ×8 at 0.5000 0.3673 0.3139; neighbours 2 Si at 1.61 Å
O ×16 at 0.7200 0.2561 0.3357; neighbours 2 Si at 1.61 Å
O ×16 at 0.2297 0.9187 0.3851; neighbours 2 Si at 1.60 Å
O ×16 at 0.2103 0.0915 0.1156; neighbours 2 Si at 1.60 Å
O ×8 at 0.1996 0.0000 0.0000; neighbours 2 Si at 1.60 Å
O ×8 at 0.5000 0.4727 0.0970; neighbours 2 Si at 1.61 Å
O ×8 at 0.2500 0.1179 0.2500; neighbours 2 Si at 1.60 Å
O ×8 at 0.5000 0.1520 0.3042; neighbours 2 Si at 1.60 Å
Volume 54.5 Å³ per formula unit, formation energy -9.46 eV per formula unit